Crystal structures (computed, ±5 kJ/mol per atom)

### BaBAsO5
Space group P3_121 (No. 152), 24 atoms in the conventional cell
Cell: a = 7.266 Å, c = 7.087 Å
Ba ×3 at 0.3902 0.3902 0.5000
B ×3 at 0.9033 0.9033 0.5000
As ×3 at 0.6041 0.0000 0.3333
O ×3 at 0.9698 0.9698 0.0000
O ×6 at 0.5651 0.1502 0.4830
O ×6 at 0.1450 0.8211 0.8091
Volume 108.0 Å³ per formula unit, formation energy -1960 kJ/mol

### MgY4Bi4O12
Space group P1 (No. 1), 21 atoms in the conventional cell
Cell: a = 6.127 Å, b = 6.288 Å, c = 8.721 Å, α = 86.08 °, β = 88.02 °, γ = 88.59 °
Y ×1 at 0.9824 0.9860 0.8171
Y ×1 at 0.5119 0.5683 0.3026
Y ×1 at 0.5023 0.4837 0.7925
Y ×1 at 0.0445 0.9937 0.3022
Mg ×1 at 0.5995 0.1301 0.1775
Bi ×1 at 0.4432 0.9634 0.5617
Bi ×1 at 0.9621 0.4337 0.4881
Bi ×1 at 0.1016 0.4368 0.0374
Bi ×1 at 0.4804 0.9635 0.8971
O ×1 at 0.2067 0.3457 0.3327
O ×1 at 0.0922 0.9942 0.5618
O ×1 at 0.8992 0.0678 0.0764
O ×1 at 0.7354 0.7282 0.8409
O ×1 at 0.4436 0.6164 0.5534
O ×1 at 0.7469 0.2619 0.3526
O ×1 at 0.2166 0.7049 0.8930
O ×1 at 0.4580 0.4008 0.0770
O ×1 at 0.3863 0.8958 0.2485
O ×1 at 0.2012 0.2713 0.8417
O ×1 at 0.8556 0.6958 0.3388
O ×1 at 0.7036 0.2038 0.7568
Volume 334.9 Å³ per formula unit, formation energy -4965 kJ/mol

### Pr2MnSi2
Space group C2/m (No. 12), 10 atoms in the conventional cell
Cell: a = 7.327 Å, b = 3.820 Å, c = 8.246 Å, β = 91.65 °
Pr ×4 at 0.3499 0.5000 0.6989
Mn ×2 at 0.0000 0.5000 0.0000
Si ×4 at 0.3197 0.5000 0.0836
Volume 115.3 Å³ per formula unit, formation energy -194 kJ/mol

### Pm2IrPt
Space group Fm-3m (No. 225), 16 atoms in the conventional cell
Cell: a = 6.988 Å
Pm ×8 at 0.2500 0.2500 0.7500
Ir ×4 at 0.5000 0.0000 0.5000
Pt ×4 at 0.0000 0.0000 0.5000
Volume 85.3 Å³ per formula unit, formation energy -331 kJ/mol

* * *

Crystal structures (±1.2 kcal/mol per atom)

### Ag2MgFe2O4
Space group P3m1 (No. 156), 9 atoms in the conventional cell
Cell: a = 3.023 Å, c = 14.060 Å
Mg ×1 at 0.3333 0.6667 0.6325; neighbours 3 O at 2.04 Å
Fe ×1 at 0.0000 0.0000 0.4533; neighbours 6 O at 1.96–2.28 Å
Fe ×1 at 0.0000 0.0000 0.0206; neighbours 6 O at 2.00–2.04 Å
Ag ×1 at 0.6667 0.3333 0.7940; neighbours 1 O at 2.20 Å
Ag ×1 at 0.3333 0.6667 0.2411; neighbours 2 O at 2.05–2.10 Å
O ×1 at 0.3333 0.6667 0.3906; neighbours 3 Fe at 1.96 Å, 1 Ag at 2.10 Å
O ×1 at 0.6667 0.3333 0.9504; neighbours 3 Fe at 2.00 Å, 1 Ag at 2.20 Å
O ×1 at 0.6667 0.3333 0.5574; neighbours 3 Mg at 2.04 Å, 3 Fe at 2.28 Å
O ×1 at 0.3333 0.6667 0.0955; neighbours 3 Fe at 2.04 Å, 1 Ag at 2.05 Å
Volume 111.3 Å³ per formula unit, formation energy -261 kcal/mol
Same arrangement of atoms: MgCu2Fe2O4

### HNS7
Space group Pnma (No. 62), 36 atoms in the conventional cell
Cell: a = 7.696 Å, b = 12.968 Å, c = 7.331 Å
H ×4 at 0.5899 0.7500 0.1614; neighbours 1 N at 1.02 Å
S ×8 at 0.2401 0.4062 0.5120; neighbours 2 S at 2.06–2.11 Å
S ×8 at 0.0479 0.3805 0.3215; neighbours 2 S at 2.06 Å
S ×4 at 0.1332 0.2500 0.1894; neighbours 2 S at 2.06 Å
S ×8 at 0.1163 0.1346 0.7577; neighbours 1 N at 1.66 Å, 1 S at 2.11 Å
N ×4 at 0.9724 0.7500 0.2752; neighbours 1 H at 1.02 Å, 2 S at 1.66 Å
Volume 182.9 Å³ per formula unit, formation energy 20 kcal/mol

### BaSrPrHfO6
Space group P-1 (No. 2), 20 atoms in the conventional cell
Cell: a = 5.968 Å, b = 5.976 Å, c = 8.434 Å, α = 89.83 °, β = 89.88 °, γ = 89.67 °
Ba ×2 at 0.0052 0.0174 0.7501; neighbours 12 O at 2.69–3.55 Å
Sr ×2 at 0.4970 0.5251 0.7492; neighbours 9 O at 2.55–3.38 Å
Pr ×1 at 0.5000 0.0000 0.0000; neighbours 6 O at 2.20–2.22 Å
Pr ×1 at 0.0000 0.5000 0.5000; neighbours 6 O at 2.20–2.23 Å
Hf ×1 at 0.0000 0.5000 0.0000; neighbours 6 O at 2.08 Å
Hf ×1 at 0.5000 0.0000 0.5000; neighbours 6 O at 2.08–2.10 Å
O ×2 at 0.7866 0.2275 0.0244; neighbours 1 Hf at 2.08 Å, 1 Pr at 2.20 Å, 2 Ba at 2.70–2.94 Å, 1 Sr at 2.95 Å
O ×2 at 0.7060 0.7215 0.4542; neighbours 1 Hf at 2.10 Å, 1 Pr at 2.23 Å, 2 Sr at 2.57–3.02 Å, 2 Ba at 2.89–3.55 Å
O ×2 at 0.7250 0.7093 0.0471; neighbours 1 Hf at 2.10 Å, 1 Pr at 2.22 Å, 2 Sr at 2.58–3.07 Å, 2 Ba at 2.87–3.53 Å
O ×2 at 0.7732 0.2123 0.4770; neighbours 1 Hf at 2.08 Å, 1 Pr at 2.20 Å, 2 Ba at 2.70–2.93 Å, 2 Sr at 2.94–3.38 Å
O ×2 at 0.5580 0.9586 0.7423; neighbours 1 Hf at 2.09 Å, 1 Pr at 2.21 Å, 1 Sr at 2.62 Å, 2 Ba at 2.69–3.32 Å
O ×2 at 0.9244 0.5119 0.7577; neighbours 1 Hf at 2.09 Å, 1 Pr at 2.22 Å, 1 Sr at 2.55 Å, 2 Ba at 2.99–3.06 Å
Volume 150.4 Å³ per formula unit, formation energy -797 kcal/mol

### Sr2SmBiO6
Space group Fm-3m (No. 225), 40 atoms in the conventional cell
Cell: a = 8.545 Å
Sr ×8 at 0.2500 0.7500 0.2500; neighbours 12 O at 3.02 Å
Sm ×4 at 0.5000 0.0000 0.5000; neighbours 6 O at 2.22 Å
Bi ×4 at 0.0000 0.5000 0.0000; neighbours 6 O at 2.05 Å
O ×24 at 0.7400 0.0000 0.0000; neighbours 1 Bi at 2.05 Å, 1 Sm at 2.22 Å, 4 Sr at 3.02 Å
Volume 156.0 Å³ per formula unit, formation energy -589 kcal/mol
Same arrangement of atoms: Rb2HgGaCl6, K2AgScI6, Rb2LiPrBr6, Cs2KPrI6

### BaO2
Space group P2_1/c (No. 14), 24 atoms in the conventional cell
Cell: a = 7.852 Å, b = 7.625 Å, c = 8.099 Å, β = 120.78 °
Ba ×4 at 0.0013 0.1443 0.1854; neighbours 10 O at 2.70–3.22 Å
Ba ×4 at 0.5394 0.0018 0.2696; neighbours 8 O at 2.58–2.83 Å
O ×4 at 0.7225 0.8905 0.0999; neighbours 1 O at 1.50 Å, 4 Ba at 2.59–2.75 Å
O ×4 at 0.2302 0.7995 0.1955; neighbours 1 O at 1.50 Å, 5 Ba at 2.67–3.16 Å
O ×4 at 0.2777 0.8904 0.3784; neighbours 1 O at 1.50 Å, 4 Ba at 2.58–2.75 Å
O ×4 at 0.7659 0.7056 0.4638; neighbours 1 O at 1.50 Å, 5 Ba at 2.66–3.22 Å
Volume 52.1 Å³ per formula unit, formation energy -147 kcal/mol

### V5Se8
Space group P-1 (No. 2), 13 atoms in the conventional cell
Cell: a = 6.822 Å, b = 6.830 Å, c = 6.856 Å, α = 103.76 °, β = 118.85 °, γ = 105.57 °
V ×1 at 0.0000 0.0000 0.0000; neighbours 6 Se at 2.51–2.53 Å
V ×2 at 0.7821 0.0445 0.2914; neighbours 6 Se at 2.43–2.61 Å
V ×2 at 0.7954 0.5039 0.2989; neighbours 6 Se at 2.42–2.62 Å, 1 V at 2.85 Å
Se ×2 at 0.2279 0.1769 0.4617; neighbours 4 V at 2.45–2.54 Å
Se ×2 at 0.2951 0.8287 0.0390; neighbours 4 V at 2.49–2.61 Å
Se ×2 at 0.3051 0.3245 0.0182; neighbours 4 V at 2.53–2.62 Å
Se ×2 at 0.7740 0.3357 0.5672; neighbours 3 V at 2.42 Å
Volume 242.6 Å³ per formula unit, formation energy -260 kcal/mol

### NdSb2
Space group Cmce (No. 64), 24 atoms in the conventional cell
Cell: a = 6.182 Å, b = 6.068 Å, c = 18.025 Å
Nd ×8 at 0.5000 0.3608 0.3896; neighbours 9 Sb at 3.13–3.42 Å, 5 Nd at 4.32 Å
Sb ×8 at 0.5000 0.3643 0.0634; neighbours 1 Sb at 2.82 Å, 5 Nd at 3.13–3.42 Å
Sb ×8 at 0.2500 0.6259 0.2500; neighbours 4 Sb at 3.03–3.09 Å, 4 Nd at 3.28–3.36 Å
Volume 84.5 Å³ per formula unit, formation energy -69 kcal/mol

### Li2Ti3SnO8
Space group P6_3mc (No. 186), 28 atoms in the conventional cell
Cell: a = 5.907 Å, c = 9.749 Å
Li ×2 at 0.6667 0.3333 0.3985; neighbours 4 O at 1.98–2.00 Å
Li ×2 at 0.0000 0.0000 0.4903; neighbours 4 O at 1.78–1.97 Å
Ti ×6 at 0.8288 0.6575 0.7141; neighbours 6 O at 1.98–2.04 Å, 2 Ti at 2.87 Å
Sn ×2 at 0.6667 0.3333 0.9915; neighbours 6 O at 2.04–2.11 Å
O ×6 at 0.8375 0.6751 0.0990; neighbours 1 Li at 1.97 Å, 1 Sn at 2.04 Å, 2 Ti at 2.04 Å
O ×6 at 0.5188 0.4812 0.8409; neighbours 1 Li at 1.98 Å, 2 Ti at 2.01 Å, 1 Sn at 2.11 Å
O ×2 at 0.6667 0.3333 0.6037; neighbours 3 Ti at 1.98 Å, 1 Li at 2.00 Å
O ×2 at 0.0000 0.0000 0.8080; neighbours 1 Li at 1.78 Å, 3 Ti at 1.98 Å
Volume 147.3 Å³ per formula unit, formation energy -894 kcal/mol
Same arrangement of atoms: Li2CoMn3O8, Li2Ti3VO8, Li2CrTi3O8, Li2NiMn3O8